# Crystal structures (calculated, machine-learned potential, ±5 kJ/mol per atom)

### Ti2SnC
Space group P6_3/mmc (No. 194), 8 atoms in the conventional cell
Cell: a = 3.157 Å, c = 13.614 Å
Ti ×4 at 0.3333 0.6667 0.0818; neighbours 3 C at 2.14 Å, 9 Ti at 2.88–3.16 Å, 3 Sn at 2.93 Å
Sn ×2 at 0.3333 0.6667 0.7500; neighbours 6 Ti at 2.93 Å, 6 Sn at 3.16 Å
C ×2 at 0.0000 0.0000 0.0000; neighbours 6 Ti at 2.14 Å
Volume 58.7 Å³ per formula unit, formation energy -308 kJ/mol
Same arrangement of atoms: Cr2AlC, Ti2PbC, Hf2SnC, Sc2InC

### Y3SnC
Space group Pm-3m (No. 221), 5 atoms in the conventional cell
Cell: a = 4.852 Å
Y ×3 at 0.5000 0.0000 0.5000; neighbours 2 C at 2.43 Å, 8 Y at 3.43 Å, 4 Sn at 3.43 Å
Sn ×1 at 0.0000 0.0000 0.0000; neighbours 12 Y at 3.43 Å
C ×1 at 0.5000 0.5000 0.5000; neighbours 6 Y at 2.43 Å
Volume 114.3 Å³ per formula unit, formation energy -386 kJ/mol
Same arrangement of atoms: CrFe3N, Co3AlC, Sc3GaC, Er3AlC

### Yb3SnC
Space group R3m (No. 160), 15 atoms in the conventional cell
Cell: a = 8.444 Å, c = 11.168 Å
Yb ×9 at 0.5107 0.4893 0.0642; neighbours 1 C at 2.30 Å, 2 Sn at 3.06–3.09 Å, 8 Yb at 3.95–4.49 Å
Sn ×3 at 0.3333 0.6667 0.2146; neighbours 1 C at 2.36 Å, 6 Yb at 3.06–3.09 Å
C ×3 at 0.3333 0.6667 0.4262; neighbours 3 Yb at 2.30 Å, 1 Sn at 2.36 Å
Volume 229.8 Å³ per formula unit, formation energy 250 kJ/mol